Crystal structures (computed, ±3 kJ/mol per atom)

Na8Fe2O7
Space group P2_1/c (No. 14), 68 atoms in the conventional cell
Cell: a = 8.654 Å, b = 10.925 Å, c = 10.016 Å, β = 107.67 °
Na ×4 at 0.2871 0.7493 0.5707
Na ×4 at 0.8820 0.0252 0.5786
Na ×4 at 0.8952 0.7597 0.9678
Na ×4 at 0.7432 0.5529 0.7902
Na ×4 at 0.6607 0.5047 0.4842
Na ×4 at 0.5007 0.7322 0.3726
Na ×4 at 0.9137 0.0374 0.8563
Na ×4 at 0.4328 0.9732 0.3561
Fe ×4 at 0.6922 0.7171 0.1535
Fe ×4 at 0.0939 0.7036 0.2740
O ×4 at 0.8965 0.1116 0.3801
O ×4 at 0.3275 0.1153 0.5035
O ×4 at 0.1062 0.6104 0.4337
O ×4 at 0.2529 0.8248 0.3172
O ×4 at 0.6782 0.6189 0.3018
O ×4 at 0.4581 0.3493 0.3938
O ×4 at 0.1026 0.3008 0.2828
Volume 225.6 Å³ per formula unit, formation energy -2753 kJ/mol

---

Na2FeO3
Space group P-1 (No. 2), 12 atoms in the conventional cell
Cell: a = 5.209 Å, b = 5.217 Å, c = 5.569 Å, α = 80.10 °, β = 72.14 °, γ = 63.30 °
Na ×1 at 0.5000 0.0000 0.5000
Na ×1 at 0.0000 0.0000 0.0000
Na ×2 at 0.1610 0.6837 0.4919
Fe ×2 at 0.6712 0.6668 0.9988
O ×2 at 0.7201 0.9642 0.7916
O ×2 at 0.5486 0.3824 0.1982
O ×2 at 0.8928 0.6443 0.2067
Volume 64.3 Å³ per formula unit, formation energy -947 kJ/mol

---

NaFe2O4
Space group Pmc2_1 (No. 26), 28 atoms in the conventional cell
Cell: a = 2.910 Å, b = 10.629 Å, c = 8.986 Å
Na ×2 at 0.0000 0.5940 0.7456
Na ×2 at 0.5000 0.0917 0.7577
Fe ×2 at 0.0000 0.3567 0.5691
Fe ×2 at 0.0000 0.8555 0.5844
Fe ×2 at 0.5000 0.3546 0.9174
Fe ×2 at 0.5000 0.8636 0.9381
O ×2 at 0.5000 0.9605 0.5158
O ×2 at 0.0000 0.1736 0.5825
O ×2 at 0.5000 0.7208 0.6038
O ×2 at 0.5000 0.4053 0.7154
O ×2 at 0.0000 0.8974 0.7919
O ×2 at 0.0000 0.2432 0.8792
O ×2 at 0.5000 0.6737 0.9276
O ×2 at 0.0000 0.4599 0.9716
Volume 69.5 Å³ per formula unit, formation energy -1096 kJ/mol

---

NaFe12O19
Space group P6_3/mmc (No. 194), 64 atoms in the conventional cell
Cell: a = 5.849 Å, c = 22.734 Å
Na ×2 at 0.6667 0.3333 0.2500
Fe ×12 at 0.8315 0.6630 0.3896
Fe ×4 at 0.6667 0.3333 0.6913
Fe ×4 at 0.6667 0.3333 0.5278
Fe ×2 at 0.0000 0.0000 0.5000
Fe ×2 at 0.0000 0.0000 0.7500
O ×12 at 0.8443 0.6887 0.5533
O ×12 at 0.4982 0.5018 0.8495
O ×6 at 0.8172 0.6343 0.7500
O ×4 at 0.6667 0.3333 0.4449
O ×4 at 0.0000 0.0000 0.6541
Volume 336.7 Å³ per formula unit, formation energy -5151 kJ/mol

---

Na4FeO3
Space group P2_1/c (No. 14), 64 atoms in the conventional cell
Cell: a = 8.146 Å, b = 11.541 Å, c = 10.543 Å, β = 110.33 °
Na ×4 at 0.6273 0.2100 0.1250
Na ×4 at 0.5714 0.6917 0.1426
Na ×4 at 0.8038 0.7910 0.4710
Na ×4 at 0.8891 0.5382 0.3701
Na ×4 at 0.7005 0.4720 0.0416
Na ×4 at 0.0792 0.5475 0.1401
Na ×4 at 0.1836 0.7722 0.0716
Na ×4 at 0.6771 0.9653 0.0607
Fe ×4 at 0.9612 0.8010 0.2448
Fe ×4 at 0.5122 0.9422 0.2570
O ×4 at 0.0403 0.8660 0.4174
O ×4 at 0.8724 0.6517 0.1982
O ×4 at 0.9362 0.8807 0.0820
O ×4 at 0.5759 0.3790 0.4189
O ×4 at 0.5254 0.8710 0.4183
O ×4 at 0.6274 0.0856 0.2836
Volume 116.2 Å³ per formula unit, formation energy -1186 kJ/mol

---

Na2FeO3
Space group Cmcm (No. 63), 24 atoms in the conventional cell
Cell: a = 9.550 Å, b = 6.152 Å, c = 6.325 Å
Na ×8 at 0.7568 0.0000 0.0000
Fe ×4 at 0.0000 0.3537 0.2500
O ×4 at 0.5000 0.0000 0.5000
O ×8 at 0.1683 0.7563 0.7500
Volume 92.9 Å³ per formula unit, formation energy -892 kJ/mol